Reactions of Bi2O3 with oxides of the lanthanides (calculated, ±0.08 eV)

element  reaction                  energy per formula unit of product (eV)
La       La2O3 + Bi2O3 ⟶ 2 LaBiO3  0.17
Dy       Dy2O3 + Bi2O3 ⟶ 2 DyBiO3  0.24
Ho       Ho2O3 + Bi2O3 ⟶ 2 HoBiO3  0.03
Er       Er2O3 + Bi2O3 ⟶ 2 ErBiO3  0.13
Tm       Tm2O3 + Bi2O3 ⟶ 2 TmBiO3  0.14
Yb       Yb2O3 + Bi2O3 ⟶ 2 YbBiO3  0.20

Reactions of Bi2O3 with oxides of the 3d metals (±1.9 kcal/mol)

| element | reaction | reaction energy per formula unit formed (kcal/mol) |
| --- | --- | --- |
| Sc | Sc2O3 + Bi2O3 ⟶ 2 ScBiO3 | 2 |
| Cr | Cr2O3 + Bi2O3 ⟶ 2 CrBiO3 | 1 |
| Fe | Fe2O3 + Bi2O3 ⟶ 2 FeBiO3 | 1 |

Reactions of GeO2 with oxides of group 13 (±18 kJ/mol)

| element | reaction | reaction energy per formula unit formed (kJ/mol) |
| --- | --- | --- |
| Al | Al2O3 + 2 GeO2 -> Al2Ge2O7 | 24 |
| In | In2O3 + 2 GeO2 -> In2Ge2O7 | -5 |
| Tl | Tl2O3 + 2 GeO2 -> Tl2Ge2O7 | 3 |

Reactions of GeO2 with oxides of the lanthanides

element  reaction                   energy per formula unit of product (kJ/mol)  change in volume (%)
La       La2O3 + 2 GeO2 → La2Ge2O7  -163                                         14.0
Nd       Nd2O3 + 2 GeO2 → Nd2Ge2O7  -129                                         6.9
Sm       Sm2O3 + 2 GeO2 → Sm2Ge2O7  -113                                         7.9
Eu       Eu2O3 + 2 GeO2 → Eu2Ge2O7  -97                                          11.1
Gd       Gd2O3 + 2 GeO2 → Gd2Ge2O7  -105                                         6.4
Tb       Tb2O3 + 2 GeO2 → Tb2Ge2O7  -108                                         11.0
Dy       Dy2O3 + 2 GeO2 → Dy2Ge2O7  -116                                         -6.6
Ho       Ho2O3 + 2 GeO2 → Ho2Ge2O7  -118                                         -6.5
Er       Er2O3 + 2 GeO2 → Er2Ge2O7  -107                                         10.6
Tm       Tm2O3 + 2 GeO2 → Tm2Ge2O7  -102                                         10.5
Lu       Lu2O3 + 2 GeO2 → Lu2Ge2O7  -107                                         -5.9

Reactions of GeO2 with oxides of group 3 (±4 kcal/mol)

- Sc: reaction Sc2O3 + 2 GeO2 → Sc2Ge2O7, energy per formula unit of product -9 kcal/mol, change in volume -4.0 %
- Y: reaction Y2O3 + 2 GeO2 → Y2Ge2O7, energy per formula unit of product -28 kcal/mol, change in volume -6.7 %
- La: reaction La2O3 + 2 GeO2 → La2Ge2O7, energy per formula unit of product -39 kcal/mol, change in volume 14.0 %

Reactions of SiO2 with oxides of group 3 (±18 kJ/mol)

- Sc: reaction Sc2O3 + 2 SiO2 ⟶ Sc2Si2O7, reaction energy per formula unit formed −49 kJ/mol
- Y: reaction Y2O3 + 2 SiO2 ⟶ Y2Si2O7, reaction energy per formula unit formed −106 kJ/mol
- La: reaction La2O3 + 2 SiO2 ⟶ La2Si2O7, reaction energy per formula unit formed −192 kJ/mol